# Crystal structures (computed, from a machine-learned potential, ±5 kJ/mol per atom)

VC3
Space group P1 (No. 1), 32 atoms in the conventional cell
Cell: a = 6.057 Å, b = 6.409 Å, c = 7.561 Å, α = 79.35 °, β = 72.67 °, γ = 85.90 °
V ×1 at 0.3639 0.2179 0.3895; neighbours 8 C at 1.93–2.65 Å, 5 V at 2.69–3.29 Å
V ×1 at 0.5281 0.5447 0.4966; neighbours 11 C at 2.15–2.80 Å, 6 V at 2.68–3.72 Å
V ×1 at 0.5269 0.5214 0.0544; neighbours 7 C at 1.96–2.75 Å, 7 V at 2.84–3.71 Å
V ×1 at 0.0282 0.9825 0.9716; neighbours 9 C at 2.10–2.59 Å, 4 V at 2.44–3.54 Å
V ×1 at 0.0439 0.5653 0.4345; neighbours 9 C at 1.87–2.80 Å, 5 V at 2.85–3.47 Å
V ×1 at 0.4239 0.8948 0.6547; neighbours 9 C at 1.99–2.52 Å, 6 V at 2.68–3.67 Å
V ×1 at 0.4259 0.9628 0.0380; neighbours 10 C at 2.06–2.68 Å, 7 V at 2.59–3.81 Å
V ×1 at 0.9876 0.6571 0.8612; neighbours 9 C at 2.02–2.76 Å, 6 V at 2.44–3.81 Å
C ×1 at 0.6279 0.2175 0.5585; neighbours 2 C at 1.46 Å, 3 V at 2.15–2.37 Å
C ×1 at 0.1711 0.1127 0.6876; neighbours 2 C at 1.39–1.46 Å, 3 V at 1.99–2.21 Å
C ×1 at 0.7291 0.7581 0.0678; neighbours 1 C at 1.43 Å, 4 V at 2.02–2.25 Å
C ×1 at 0.2951 0.7327 0.9321; neighbours 1 C at 1.45 Å, 5 V at 2.10–2.19 Å
C ×1 at 0.6884 0.1710 0.8896; neighbours 2 C at 1.41–1.49 Å, 3 V at 2.06–2.75 Å
C ×1 at 0.8350 0.9010 0.6643; neighbours 3 C at 1.41–1.51 Å, 2 V at 2.29–2.52 Å
C ×1 at 0.6918 0.8268 0.2435; neighbours 3 C at 1.43–1.46 Å, 3 V at 2.40–2.56 Å
C ×1 at 0.7926 0.2949 0.3758; neighbours 3 C at 1.43–1.46 Å, 3 V at 2.29–2.65 Å
C ×1 at 0.4629 0.8946 0.3507; neighbours 2 C at 1.44–1.46 Å, 4 V at 2.16–2.40 Å
C ×1 at 0.0575 0.9379 0.6755; neighbours 2 C at 1.39–1.41 Å, 3 V at 2.05–2.26 Å
C ×1 at 0.2631 0.3958 0.8080; neighbours 3 C at 1.42–1.52 Å, 2 V at 2.28–2.48 Å
C ×1 at 0.0439 0.3075 0.3219; neighbours 2 C at 1.40–1.46 Å, 2 V at 1.99–2.16 Å
C ×1 at 0.2832 0.7881 0.3139; neighbours 2 C at 1.41–1.44 Å, 3 V at 2.00–2.58 Å
C ×1 at 0.7727 0.7941 0.5317; neighbours 2 C at 1.44–1.46 Å, 3 V at 2.14–2.36 Å
C ×1 at 0.1973 0.2531 0.9813; neighbours 2 C at 1.42–1.47 Å, 2 V at 2.10–2.29 Å
C ×1 at 0.7681 0.3806 0.8565; neighbours 2 C at 1.41 Å, 2 V at 2.05–2.30 Å
C ×1 at 0.1020 0.8758 0.2409; neighbours 2 C at 1.38–1.41 Å, 3 V at 2.14–2.22 Å
C ×1 at 0.2180 0.3192 0.1513; neighbours 2 C at 1.40–1.47 Å, 4 V at 2.21–2.80 Å
C ×1 at 0.1777 0.3443 0.6518; neighbours 3 C at 1.46–1.52 Å, 4 V at 2.23–2.76 Å
C ×1 at 0.3626 0.5940 0.7923; neighbours 2 C at 1.42–1.45 Å, 4 V at 2.02–2.43 Å
C ×1 at 0.6717 0.0817 0.7253; neighbours 3 C at 1.48–1.51 Å, 2 V at 2.22–2.41 Å
C ×1 at 0.8680 0.8519 0.3310; neighbours 3 C at 1.38–1.44 Å, 3 V at 2.19–2.80 Å
C ×1 at 0.6472 0.3679 0.2571; neighbours 1 C at 1.43 Å, 3 V at 1.93–2.22 Å
C ×1 at 0.9449 0.4522 0.6913; neighbours 2 C at 1.41–1.50 Å, 2 V at 1.87–2.08 Å
Volume 34.4 Å³ per formula unit, formation energy 209 kJ/mol

---

VC
Space group P6_3/mmc (No. 194), 4 atoms in the conventional cell
Cell: a = 2.930 Å, c = 4.813 Å
V ×2 at 0.6667 0.3333 0.7500; neighbours 6 C at 2.08 Å, 12 V at 2.93 Å
C ×2 at 0.0000 0.0000 0.5000; neighbours 6 V at 2.08 Å
Volume 17.9 Å³ per formula unit, formation energy -64 kJ/mol
Same arrangement of atoms: ZrC, TcB

---

V8C7
Space group P4_332 (No. 212), 60 atoms in the conventional cell
Cell: a = 8.301 Å
V ×8 at 0.8785 0.8785 0.8785; neighbours 6 C at 2.05–2.14 Å, 12 V at 2.85–2.94 Å
V ×24 at 0.6427 0.8723 0.6191; neighbours 5 C at 1.93–2.10 Å, 12 V at 2.84–3.21 Å
C ×4 at 0.6250 0.6250 0.6250; neighbours 6 V at 2.06 Å
C ×12 at 0.6250 0.1289 0.1211; neighbours 6 V at 1.93–2.14 Å
C ×12 at 0.6250 0.8743 0.3757; neighbours 6 V at 2.03–2.10 Å
Volume 143.0 Å³ per formula unit, formation energy -810 kJ/mol

---

V2C
Space group Cmce (No. 64), 12 atoms in the conventional cell
Cell: a = 2.938 Å, b = 4.944 Å, c = 8.957 Å
V ×8 at 0.0000 0.8306 0.1264; neighbours 3 C at 1.99–2.03 Å, 13 V at 2.66–3.32 Å
C ×4 at 0.0000 0.0000 0.5000; neighbours 6 V at 1.99–2.03 Å
Volume 32.5 Å³ per formula unit, formation energy -136 kJ/mol

---

VWC2
Space group R-3m (No. 166), 12 atoms in the conventional cell
Cell: a = 3.016 Å, c = 14.738 Å
V ×3 at 0.0000 0.0000 0.5000; neighbours 6 C at 2.11 Å, 6 W at 3.01 Å, 6 V at 3.02 Å
W ×3 at 0.6667 0.3333 0.3333; neighbours 6 C at 2.16 Å, 6 V at 3.01 Å, 6 W at 3.02 Å
C ×6 at 0.3333 0.6667 0.4195; neighbours 3 V at 2.11 Å, 3 W at 2.16 Å
Volume 38.7 Å³ per formula unit, formation energy -53 kJ/mol
Same arrangement of atoms: ZrMoC2, SrEuTe2

---

VW2C3
Space group Immm (No. 71), 12 atoms in the conventional cell
Cell: a = 3.040 Å, b = 4.293 Å, c = 9.111 Å
V ×2 at 0.0000 0.5000 0.0000; neighbours 6 C at 2.12–2.15 Å, 10 W at 3.03 Å, 2 V at 3.04 Å
W ×4 at 0.0000 0.5000 0.6659; neighbours 6 C at 2.14–2.18 Å, 7 W at 3.02–3.04 Å, 5 V at 3.03 Å
C ×2 at 0.5000 0.5000 0.5000; neighbours 4 W at 2.14 Å, 2 V at 2.15 Å
C ×4 at 0.0000 0.0000 0.6621; neighbours 2 V at 2.12 Å, 4 W at 2.15–2.18 Å
Volume 59.4 Å³ per formula unit, formation energy -12 kJ/mol